Crystal structures (calculated, machine-learned potential, ±5 kJ/mol per atom)

### TiCu2Cd
Space group Fm-3m (No. 225), 16 atoms in the conventional cell
Cell: a = 6.168 Å
Ti ×4 at 0.0000 0.0000 0.0000
Cd ×4 at 0.0000 0.5000 0.0000
Cu ×8 at 0.2500 0.2500 0.2500
Volume 58.7 Å³ per formula unit, formation energy -28 kJ/mol

### FeOF
Space group Pm (No. 6), 12 atoms in the conventional cell
Cell: a = 4.624 Å, b = 3.039 Å, c = 9.203 Å, β = 90.01 °
Fe ×1 at 0.9753 0.5000 0.9881
Fe ×1 at 0.9770 0.5000 0.4872
Fe ×1 at 0.4820 0.0000 0.2771
Fe ×1 at 0.5500 0.0000 0.7384
O ×1 at 0.8049 0.0000 0.3989
O ×1 at 0.8042 0.0000 0.9047
O ×1 at 0.7080 0.5000 0.6504
O ×1 at 0.2966 0.5000 0.3517
F ×1 at 0.6926 0.5000 0.1508
F ×1 at 0.3083 0.5000 0.8504
F ×1 at 0.1996 0.0000 0.0967
F ×1 at 0.2015 0.0000 0.6056
Volume 32.3 Å³ per formula unit, formation energy -605 kJ/mol

### HoAu2Al
Space group Fm-3m (No. 225), 16 atoms in the conventional cell
Cell: a = 6.713 Å
Ho ×4 at 0.5000 0.5000 0.0000
Al ×4 at 0.0000 0.5000 0.0000
Au ×8 at 0.7500 0.2500 0.2500
Volume 75.6 Å³ per formula unit, formation energy -268 kJ/mol


Crystal structure (±1.2 kcal/mol per atom)

### Ce6Pt11In14
Space group C2/m (No. 12), 62 atoms in the conventional cell
Cell: a = 22.449 Å, b = 4.421 Å, c = 14.994 Å, β = 119.18 °
Ce ×4 at 0.8689 0.5000 0.1845; neighbours 6 Pt at 3.08–3.34 Å, 7 In at 3.21–3.77 Å, 4 Ce at 3.58–4.42 Å
Ce ×4 at 0.8796 0.0000 0.6418; neighbours 8 Pt at 2.96–4.17 Å, 9 In at 3.22–3.65 Å, 3 Ce at 3.95–4.42 Å
Ce ×4 at 0.8610 0.0000 0.3662; neighbours 5 Pt at 2.77–3.14 Å, 7 In at 3.20–4.20 Å, 5 Ce at 3.58–4.42 Å
In ×4 at 0.3853 0.0000 0.9784; neighbours 4 Pt at 2.69–2.77 Å, 5 In at 2.96–3.16 Å, 1 Ce at 3.29 Å
In ×4 at 0.2685 0.5000 0.7563; neighbours 5 Pt at 2.85–2.89 Å, 4 In at 3.26–3.37 Å, 4 Ce at 3.39–3.65 Å
In ×4 at 0.0158 0.5000 0.1977; neighbours 5 Pt at 2.73–3.09 Å, 4 In at 3.14–3.28 Å, 3 Ce at 3.21–3.27 Å
In ×4 at 0.0364 0.5000 0.4302; neighbours 5 Pt at 2.74–2.83 Å, 2 In at 3.22–3.28 Å, 7 Ce at 3.40–4.20 Å
In ×4 at 0.5659 0.5000 0.1006; neighbours 4 Pt at 2.80–2.91 Å, 6 In at 2.96–3.26 Å, 1 Ce at 3.44 Å
In ×4 at 0.2974 0.5000 0.9951; neighbours 4 Pt at 2.77–2.85 Å, 5 In at 3.05–3.31 Å, 3 Ce at 3.33–3.37 Å
In ×4 at 0.7384 0.0000 0.4180; neighbours 4 Pt at 2.71–2.76 Å, 4 In at 3.16–3.37 Å, 4 Ce at 3.20–3.31 Å
Pt ×4 at 0.8217 0.5000 0.4590; neighbours 5 In at 2.76–2.85 Å, 5 Ce at 2.97–4.01 Å
Pt ×4 at 0.6433 0.0000 0.2177; neighbours 7 In at 2.69–2.87 Å, 1 Pt at 3.24 Å, 2 Ce at 3.26 Å
Pt ×4 at 0.9401 0.0000 0.0976; neighbours 7 In at 2.73–2.91 Å, 1 Pt at 2.75 Å, 3 Ce at 3.34–4.03 Å
Pt ×4 at 0.2445 0.0000 0.8587; neighbours 6 In at 2.77–2.89 Å, 3 Ce at 3.03–3.19 Å, 1 Pt at 3.24 Å
Pt ×4 at 0.9739 0.0000 0.3002; neighbours 2 Pt at 2.75 Å, 4 In at 2.83–3.09 Å, 4 Ce at 2.96–3.14 Å
Pt ×2 at 0.0000 0.0000 0.5000; neighbours 4 In at 2.74 Å, 2 Pt at 2.76 Å, 4 Ce at 2.77–4.17 Å
Volume 649.7 Å³ per formula unit, formation energy −591 kcal/mol